## Crystal structures (computed, from a machine-learned potential, ±0.05 eV per atom)

### N2Se2SCl2
Space group Pbca (No. 61), 56 atoms in the conventional cell
Cell: a = 7.584 Å, b = 19.702 Å, c = 8.099 Å
Se ×8 at 0.4225 0.9057 0.0880
Se ×8 at 0.6949 0.2968 0.4923
S ×8 at 0.5629 0.1195 0.2627
N ×8 at 0.5073 0.4286 0.6170
N ×8 at 0.1554 0.3145 0.7926
Cl ×8 at 0.2599 0.1585 0.8744
Cl ×8 at 0.3317 0.4654 0.0702
Volume 151.3 Å³ per formula unit, formation energy 1.79 eV per formula unit

### Na3Ni2C2P2O14
Space group Pc (No. 7), 46 atoms in the conventional cell
Cell: a = 8.884 Å, b = 6.177 Å, c = 10.044 Å, β = 91.89 °
Na ×2 at 0.7555 0.1741 0.1167
Na ×2 at 0.2352 0.7138 0.4029
Na ×2 at 0.2477 0.2494 0.3639
Ni ×2 at 0.6554 0.5084 0.3932
Ni ×2 at 0.3509 0.9899 0.1102
P ×2 at 0.5707 0.9981 0.3556
P ×2 at 0.4342 0.4896 0.1404
C ×2 at 0.9118 0.4896 0.3553
C ×2 at 0.0880 0.9659 0.1443
O ×2 at 0.9523 0.9627 0.1527
O ×2 at 0.8512 0.5056 0.4712
O ×2 at 0.8042 0.4843 0.2632
O ×2 at 0.6617 0.1980 0.4016
O ×2 at 0.6841 0.8125 0.3905
O ×2 at 0.5793 0.4487 0.0679
O ×2 at 0.5382 0.0019 0.2042
O ×2 at 0.4686 0.5187 0.2929
O ×2 at 0.4239 0.9727 0.4268
O ×2 at 0.3472 0.6806 0.0813
O ×2 at 0.3216 0.3009 0.1273
O ×2 at 0.1883 0.9533 0.2409
O ×2 at 0.1580 0.9874 0.0302
O ×2 at 0.0470 0.4800 0.3360
Volume 275.4 Å³ per formula unit, formation energy -41.78 eV per formula unit

### ErPd2P2
Space group I4/mmm (No. 139), 10 atoms in the conventional cell
Cell: a = 4.051 Å, c = 9.721 Å
Er ×2 at 0.0000 0.0000 0.0000
P ×4 at 0.0000 0.0000 0.3889
Pd ×4 at 0.0000 0.5000 0.2500
Volume 79.8 Å³ per formula unit, formation energy -4.98 eV per formula unit
Same arrangement of atoms: YAu2Si2, PuCu2Si2, BaPt2In2, LaAg2Ge2

### CeC
Space group Fm-3m (No. 225), 8 atoms in the conventional cell
Cell: a = 5.151 Å
Ce ×4 at 0.5000 0.5000 0.0000
C ×4 at 0.5000 0.0000 0.0000
Volume 34.2 Å³ per formula unit, formation energy -0.49 eV per formula unit
Same arrangement of atoms: KP, PrP, CeAs, LuSb

### RhVO4
Space group I4_1md (No. 109), 24 atoms in the conventional cell
Cell: a = 6.464 Å, c = 5.771 Å
V ×4 at 0.5000 0.5000 0.5129
Rh ×4 at 0.0000 0.0000 0.4954
O ×8 at 0.0000 0.6893 0.0167
O ×8 at 0.0000 0.7002 0.4786
Volume 60.3 Å³ per formula unit, formation energy -10.33 eV per formula unit
Same arrangement of atoms: LiVF4, RhSbO4, CrTaO4, RhNbO4

### Bi2B2O7
Space group P-1 (No. 2), 22 atoms in the conventional cell
Cell: a = 6.374 Å, b = 6.482 Å, c = 7.969 Å, α = 111.45 °, β = 108.08 °, γ = 91.61 °
Bi ×2 at 0.2357 0.7838 0.8732
Bi ×2 at 0.3042 0.6743 0.3076
B ×2 at 0.3326 0.3379 0.8769
B ×2 at 0.3052 0.1722 0.2645
O ×2 at 0.2036 0.4905 0.9503
O ×2 at 0.4061 0.1847 0.9544
O ×2 at 0.9929 0.0554 0.4525
O ×2 at 0.4785 0.7933 0.6200
O ×2 at 0.1796 0.3432 0.2707
O ×2 at 0.1930 0.9564 0.1397
O ×2 at 0.3844 0.3631 0.7282
Volume 143.8 Å³ per formula unit, formation energy -18.90 eV per formula unit

---

## Crystal structures (±0.03 eV/atom)

MgFe3OF7
Space group P1 (No. 1), 12 atoms in the conventional cell
Cell: a = 5.487 Å, b = 5.490 Å, c = 5.595 Å, α = 68.09 °, β = 69.66 °, γ = 73.11 °
Mg ×1 at 0.7974 0.8052 0.7463; neighbours 4 F at 1.90–2.00 Å, 1 O at 2.00 Å
Fe ×1 at 0.3922 0.3908 0.8785; neighbours 1 O at 1.90 Å, 5 F at 1.91–2.02 Å
Fe ×1 at 0.8751 0.3931 0.3814; neighbours 5 F at 2.01–2.27 Å, 1 O at 2.09 Å
Fe ×1 at 0.3867 0.8741 0.3781; neighbours 1 O at 2.01 Å, 5 F at 2.07–2.24 Å
O ×1 at 0.6162 0.6292 0.6189; neighbours 3 Fe at 1.90–2.09 Å, 1 Mg at 2.00 Å
F ×1 at 0.1502 0.1303 0.1282; neighbours 3 Fe at 2.02–2.27 Å
F ×1 at 0.0481 0.0585 0.6168; neighbours 1 Mg at 2.00 Å, 2 Fe at 2.01–2.11 Å
F ×1 at 0.6052 0.1629 0.1130; neighbours 2 Fe at 1.91–2.07 Å
F ×1 at 0.5618 0.1483 0.6493; neighbours 1 Mg at 1.96 Å, 2 Fe at 2.00–2.25 Å
F ×1 at 0.1718 0.5902 0.1194; neighbours 2 Fe at 1.92–2.04 Å
F ×1 at 0.1354 0.5687 0.6533; neighbours 1 Mg at 1.96 Å, 2 Fe at 2.01–2.24 Å
F ×1 at 0.6633 0.6522 0.1203; neighbours 1 Mg at 1.90 Å, 2 Fe at 2.04–2.14 Å
Volume 144.1 Å³ per formula unit, formation energy -2.585 eV/atom

---

MnP2O7
Space group P2_1/c (No. 14), 40 atoms in the conventional cell
Cell: a = 6.693 Å, b = 7.690 Å, c = 9.118 Å, β = 108.61 °
Mn ×4 at 0.7203 0.2740 0.0066; neighbours 6 O at 1.85–1.91 Å
P ×4 at 0.4653 0.0952 0.7041; neighbours 4 O at 1.52–1.59 Å
P ×4 at 0.9343 0.0346 0.2944; neighbours 4 O at 1.51–1.60 Å
O ×4 at 0.2283 0.1173 0.7030; neighbours 2 P at 1.59 Å
O ×4 at 0.4839 0.7434 0.8886; neighbours 1 P at 1.52 Å, 1 Mn at 1.91 Å
O ×4 at 0.3975 0.5914 0.6274; neighbours 1 P at 1.52 Å, 1 Mn at 1.86 Å
O ×4 at 0.5279 0.4194 0.8701; neighbours 1 P at 1.52 Å, 1 Mn at 1.85 Å
O ×4 at 0.9159 0.1794 0.4040; neighbours 1 P at 1.53 Å, 1 Mn at 1.87 Å
O ×4 at 0.8510 0.4489 0.1512; neighbours 1 P at 1.51 Å, 1 Mn at 1.89 Å
O ×4 at 0.8933 0.1010 0.1315; neighbours 1 P at 1.51 Å, 1 Mn at 1.89 Å
Volume 111.2 Å³ per formula unit, formation energy -2.217 eV/atom

---

Na4GaNb3Si5SO24
Space group P1 (No. 1), 114 atoms in the conventional cell
Cell: a = 8.798 Å, b = 8.815 Å, c = 21.997 Å, α = 90.16 °, β = 91.19 °, γ = 119.82 °
Na: neighbours 6 to 8 O at 2.26–2.97 Å
Nb: neighbours 6 O at 1.83–2.24 Å
Ga: neighbours 5 to 6 O at 1.82–2.33 Å
Si: neighbours 4 O at 1.57–1.68 Å
S: neighbours 4 O at 1.44–1.51 Å
O: neighbours 0 to 1 S at 1.44–1.51 Å, 0 to 3 Na at 2.26–2.97 Å, 0 to 1 Ga at 1.82–2.33 Å, 0 to 1 Si at 1.57–1.68 Å, 0 to 1 Nb at 1.83–2.24 Å
Volume 493.2 Å³ per formula unit, formation energy -2.688 eV/atom